## Relaxed crystal structures (computed, ±0.03 eV per atom)

Na3FeO4
Space group P2/c (No. 13), 16 atoms in the conventional cell
Cell: a = 5.654 Å, b = 6.354 Å, c = 5.180 Å, β = 109.80 °
Na ×2 at 0.0000 0.3802 0.2500; neighbours 6 O at 2.28–2.31 Å
Na ×2 at 0.5000 0.1162 0.2500; neighbours 6 O at 2.24–2.55 Å
Na ×2 at 0.5000 0.6312 0.2500; neighbours 6 O at 2.21–2.68 Å
Fe ×2 at 0.0000 0.8725 0.2500; neighbours 6 O at 1.79–2.00 Å
O ×4 at 0.2156 0.6789 0.4490; neighbours 1 Fe at 1.79 Å, 5 Na at 2.21–2.68 Å
O ×4 at 0.1883 0.9029 0.0076; neighbours 2 Fe at 1.91–2.00 Å, 4 Na at 2.24–2.55 Å
Volume 87.5 Å³ per formula unit, formation energy -12.47 eV per formula unit

Ta21Te13
Space group P1 (No. 1), 136 atoms in the conventional cell
Cell: a = 10.304 Å, b = 19.416 Å, c = 19.420 Å, α = 119.91 °, β = 90.39 °, γ = 90.32 °
Ta: neighbours 8 to 12 Ta at 2.75–3.33 Å, 2 to 4 Te at 2.72–3.76 Å
Te: neighbours 3 to 7 Ta at 2.72–3.76 Å
Volume 841.9 Å³ per formula unit, formation energy -11.45 eV per formula unit